Sc2CoNi polymorphs (computed, ±0.6 kcal/mol)

1) Fm-3m, 62.3 Å³ per formula unit, energy above the lowest 0.2 kcal/mol; a = 6.293 Å
   Sc (0.250, 0.250, 0.250): 4 Ni at 2.72 Å, 4 Co at 2.72 Å, 6 Sc at 3.15 Å
   Co (0.000, 0.000, 0.500): 8 Sc at 2.72 Å, 6 Ni at 3.15 Å
   Ni (0.500, 0.500, 0.000): 8 Sc at 2.72 Å, 6 Co at 3.15 Å

2) P4/mmm, 62.3 Å³ per formula unit, energy above the lowest 0.0 kcal/mol; a = 4.456 Å, c = 3.138 Å
   Sc (0.000, 0.500, 0.000): 4 Co at 2.72 Å, 4 Ni at 2.72 Å, 6 Sc at 3.14 Å
   Co (0.500, 0.500, 0.500): 8 Sc at 2.72 Å, 2 Co at 3.14 Å, 4 Ni at 3.15 Å
   Ni (0.000, 0.000, 0.500): 8 Sc at 2.72 Å, 4 Co at 3.15 Å